## Crystal structure (calculated, ±0.03 eV/atom)

### Mg3ZnO4
Space group R-3m (No. 166), 24 atoms in the conventional cell
Cell: a = 2.974 Å, c = 29.095 Å
Mg ×6 at 0.3333 0.6667 0.4171; neighbours 6 O at 2.09 Å
Mg ×3 at 0.0000 0.0000 0.5000; neighbours 6 O at 2.10 Å
Zn ×3 at 0.3333 0.6667 0.6667; neighbours 6 O at 2.12 Å
O ×6 at 0.3333 0.6667 0.5414; neighbours 6 Mg at 2.10 Å
O ×6 at 0.0000 0.0000 0.6237; neighbours 3 Mg at 2.09 Å, 3 Zn at 2.12 Å
Volume 74.3 Å³ per formula unit, formation energy -2.776 eV/atom
Same arrangement of atoms: Sm3HoS4, Hf4CN3, PrSm3S4, YbSm3S4